# Median bond lengths in relaxed crystals (computed)

bond      neighbours  average length, median (Å)  average length, middle 80% (Å)  crystals  example
Mn(II)–F  4           1.99                        1.98–2.01                       4         Li14Mn5F24
Mn(II)–F  5           2.08                        2.06–2.09                       6         LiMnF3
Mn(II)–F  6           2.11                        2.10–2.16                       117       Li4MnF6
Mn(II)–F  7           2.18                        2.15–2.20                       9         RbMnZrF7
Mn(II)–F  8           2.25                        2.24–2.27                       4         LiMnF3

---

bond,neighbours,"average length, median (Å)","average length, middle 80% (Å)",crystals,example
Mn–N,2,1.91,1.72–1.94,16,Na3MnN2
Mn–N,3,1.78,1.70–2.04,43,Mn3In8N9
Mn–N,4,2.01,1.79–2.13,82,Mn10FeN8
Mn–N,5,2.11,2.06–2.20,34,Mn3N2
Mn–N,6,2.21,1.97–2.29,48,Mn2FeC6N6

---

bond	neighbours	average length, median (Å)	average length, middle 80% (Å)	crystals	example
Mn(V)–O	4	1.70	1.69–1.71	20	Ba5Mn3O12F
Mn(V)–O	6	1.88	1.86–1.91	20	BaSrNdMnO6

---

bond	neighbours	average length, median (Å)	average length, middle 80% (Å)	crystals	example
Mn(VII)–O	4	1.61	1.61–1.63	11	LiMnO4